# Crystal structures (calculated, ±1.2 kcal/mol per atom)

### Pr2Fe17N3
Space group R-3m (No. 166), 66 atoms in the conventional cell
Cell: a = 8.733 Å, c = 12.598 Å
Pr ×6; neighbours 3 N at 2.52 Å, 16 Fe at 3.14–3.36 Å
Fe ×9; neighbours 10 Fe at 2.46–2.68 Å, 2 Pr at 3.36 Å
Fe ×18; neighbours 1 N at 1.90 Å, 10 Fe at 2.46–2.74 Å, 2 Pr at 3.16 Å
Fe ×18; neighbours 1 N at 1.93 Å, 9 Fe at 2.49–2.71 Å, 2 Pr at 3.16–3.19 Å
Fe ×6; neighbours 13 Fe at 2.38–2.74 Å, 1 Pr at 3.14 Å
N ×9; neighbours 4 Fe at 1.90–1.93 Å, 2 Pr at 2.52 Å
Volume 277.3 Å³ per formula unit, formation energy -100 kcal/mol

---

### YbErPd2
Space group Fm-3m (No. 225), 16 atoms in the conventional cell
Cell: a = 6.876 Å
Yb ×4; neighbours 8 Pd at 2.98 Å, 6 Er at 3.44 Å
Er ×4; neighbours 8 Pd at 2.98 Å, 6 Yb at 3.44 Å
Pd ×8; neighbours 4 Yb at 2.98 Å, 4 Er at 2.98 Å, 6 Pd at 3.44 Å
Volume 81.3 Å³ per formula unit, formation energy -78 kcal/mol

---

### Rb3Ti
Space group I4/mmm (No. 139), 8 atoms in the conventional cell
Cell: a = 6.491 Å, c = 11.251 Å
Rb ×4; neighbours 4 Ti at 4.29 Å, 8 Rb at 4.29–4.59 Å
Rb ×2; neighbours 8 Rb at 4.29 Å, 4 Ti at 4.59 Å
Ti ×2; neighbours 12 Rb at 4.29–4.59 Å
Volume 237.0 Å³ per formula unit, formation energy 84 kcal/mol

---

### Ca2CoAs2O10
Space group P-1 (No. 2), 15 atoms in the conventional cell
Cell: a = 4.892 Å, b = 6.323 Å, c = 7.070 Å, α = 104.71 °, β = 94.77 °, γ = 111.14 °
Ca ×2; neighbours 7 O at 2.31–2.95 Å
Co ×1; neighbours 6 O at 1.71–1.94 Å
As ×2; neighbours 4 O at 1.65–1.72 Å
O ×2; neighbours 1 As at 1.72 Å, 1 Co at 1.94 Å, 1 Ca at 2.51 Å
O ×2; neighbours 1 As at 1.72 Å, 1 Co at 1.91 Å, 1 Ca at 2.49 Å
O ×2; neighbours 1 As at 1.66 Å, 2 Ca at 2.31–2.33 Å
O ×2; neighbours 1 As at 1.65 Å, 2 Ca at 2.34–2.95 Å
O ×2; neighbours 1 Co at 1.71 Å, 1 Ca at 2.48 Å
Volume 193.5 Å³ per formula unit, formation energy -604 kcal/mol

---

### AlInN2
Space group Pna2_1 (No. 33), 16 atoms in the conventional cell
Cell: a = 5.695 Å, b = 6.619 Å, c = 5.338 Å
Al ×4; neighbours 4 N at 1.88–1.90 Å
In ×4; neighbours 4 N at 2.14–2.17 Å
N ×4; neighbours 2 Al at 1.88 Å, 2 In at 2.14 Å
N ×4; neighbours 2 Al at 1.90 Å, 2 In at 2.16 Å
Volume 50.3 Å³ per formula unit, formation energy -76 kcal/mol

---

### NaCuZrSe3
Space group Pnma (No. 62), 24 atoms in the conventional cell
Cell: a = 13.364 Å, b = 3.827 Å, c = 10.235 Å
Na ×4; neighbours 7 Se at 2.96–3.44 Å
Zr ×4; neighbours 6 Se at 2.60–2.78 Å
Cu ×4; neighbours 4 Se at 2.43–2.53 Å
Se ×4; neighbours 3 Zr at 2.72–2.78 Å, 2 Na at 2.96 Å
Se ×4; neighbours 3 Cu at 2.47–2.53 Å, 1 Zr at 2.60 Å, 2 Na at 3.02 Å
Se ×4; neighbours 1 Cu at 2.43 Å, 2 Zr at 2.67 Å, 3 Na at 3.11–3.44 Å
Volume 130.8 Å³ per formula unit, formation energy -174 kcal/mol

---

### Li21Co8O18
Space group P1 (No. 1), 47 atoms in the conventional cell
Cell: a = 7.557 Å, b = 7.694 Å, c = 9.531 Å, α = 93.86 °, β = 102.51 °, γ = 119.28 °
Li ×1; neighbours 4 O at 1.94–2.06 Å
Li ×1; neighbours 4 O at 1.95–2.05 Å
Li ×1; neighbours 4 O at 1.93–2.13 Å
Li ×1; neighbours 4 O at 1.96–2.10 Å
Li ×1; neighbours 4 O at 1.94–2.07 Å
Li ×1; neighbours 4 O at 1.97–2.28 Å
Li ×1; neighbours 4 O at 1.95–2.13 Å
Li ×1; neighbours 4 O at 1.89–2.06 Å
Li ×1; neighbours 4 O at 2.04–2.10 Å
Li ×1; neighbours 4 O at 1.93–2.31 Å
Li ×1; neighbours 3 O at 1.84–1.95 Å
Li ×1; neighbours 5 O at 1.97–2.38 Å
Li ×1; neighbours 4 O at 1.90–2.08 Å
Li ×1; neighbours 4 O at 1.94–2.12 Å
Li ×1; neighbours 4 O at 1.90–2.05 Å
Li ×1; neighbours 4 O at 1.88–2.12 Å
Li ×1; neighbours 4 O at 1.93–2.08 Å
Li ×1; neighbours 3 O at 1.84–1.92 Å
Li ×1; neighbours 4 O at 1.87–2.07 Å
Li ×1; neighbours 4 O at 1.91–2.06 Å
Li ×1; neighbours 4 O at 1.93–2.31 Å
Co ×1; neighbours 3 O at 1.87–1.93 Å, 1 Co at 2.40 Å
Co ×1; neighbours 3 O at 1.85–1.99 Å, 1 Co at 2.40 Å
Co ×1; neighbours 3 O at 1.87–2.01 Å
Co ×1; neighbours 3 O at 1.79–1.90 Å
Co ×1; neighbours 3 O at 1.80–1.96 Å
Co ×1; neighbours 3 O at 1.79–1.89 Å
Co ×1; neighbours 3 O at 1.83–1.96 Å
Co ×1; neighbours 3 O at 1.89–1.95 Å
O ×1; neighbours 1 Co at 1.79 Å, 4 Li at 1.87–2.03 Å
O ×1; neighbours 1 Co at 1.84 Å, 5 Li at 1.93–2.10 Å
O ×1; neighbours 1 Co at 1.84 Å, 5 Li at 1.89–2.13 Å
O ×1; neighbours 2 Co at 1.89–1.96 Å, 4 Li at 1.96–2.06 Å
O ×1; neighbours 2 Co at 1.91–1.96 Å, 4 Li at 1.96–2.05 Å
O ×1; neighbours 2 Co at 1.87–1.99 Å, 4 Li at 1.96–2.31 Å
O ×1; neighbours 1 Co at 1.83 Å, 5 Li at 1.90–2.15 Å
O ×1; neighbours 1 Co at 1.85 Å, 5 Li at 1.89–2.04 Å
O ×1; neighbours 1 Co at 1.87 Å, 5 Li at 1.94–2.12 Å
O ×1; neighbours 5 Li at 1.84–2.31 Å, 1 Co at 1.87 Å
O ×1; neighbours 2 Co at 1.90–2.01 Å, 4 Li at 1.93–2.12 Å
O ×1; neighbours 4 Li at 1.88–2.06 Å, 2 Co at 1.91 Å
O ×1; neighbours 2 Co at 1.87–1.95 Å, 4 Li at 1.93–2.29 Å
O ×1; neighbours 5 Li at 1.89–1.99 Å, 1 Co at 1.93 Å
O ×1; neighbours 6 Li at 1.89–2.38 Å, 1 Co at 1.90 Å
O ×1; neighbours 1 Co at 1.79 Å, 4 Li at 1.84–1.94 Å
O ×1; neighbours 1 Co at 1.80 Å, 5 Li at 1.95–2.12 Å
O ×1; neighbours 1 Co at 1.89 Å, 5 Li at 1.97–2.28 Å
Volume 462.0 Å³ per formula unit, formation energy -1825 kcal/mol

---

### Li2FeVO4
Space group Imma (No. 74), 32 atoms in the conventional cell
Cell: a = 5.818 Å, b = 5.867 Å, c = 8.291 Å
Li ×4; neighbours 6 O at 2.11 Å
Li ×4; neighbours 6 O at 2.13 Å
V ×4; neighbours 6 O at 2.01 Å
Fe ×4; neighbours 6 O at 2.02 Å
O ×8; neighbours 2 V at 2.01 Å, 1 Fe at 2.04 Å, 3 Li at 2.11 Å
O ×8; neighbours 1 V at 2.01 Å, 2 Fe at 2.02 Å, 3 Li at 2.11–2.14 Å
Volume 70.8 Å³ per formula unit, formation energy -413 kcal/mol